Relaxed crystal structures (computed, from a machine-learned potential, ±0.7 kcal/mol per atom)

MgCr2Fe3VP6O24
Space group P1 (No. 1), 37 atoms in the conventional cell
Cell: a = 8.415 Å, b = 8.421 Å, c = 8.434 Å, α = 60.76 °, β = 60.83 °, γ = 60.83 °
Mg ×1 at 0.2496 0.2502 0.2500
V ×1 at 0.8511 0.8567 0.8558
Cr ×1 at 0.9959 0.9946 0.9966
Cr ×1 at 0.5044 0.5053 0.5047
Fe ×1 at 0.3722 0.3732 0.3717
Fe ×1 at 0.1287 0.1267 0.1275
Fe ×1 at 0.6506 0.6483 0.6495
P ×1 at 0.0432 0.7500 0.4563
P ×1 at 0.4568 0.0440 0.7492
P ×1 at 0.7505 0.4568 0.0434
P ×1 at 0.2504 0.5517 0.9467
P ×1 at 0.5516 0.9474 0.2521
P ×1 at 0.9470 0.2499 0.5513
O ×1 at 0.5212 0.9061 0.6481
O ×1 at 0.6480 0.5186 0.9071
O ×1 at 0.9081 0.6464 0.5164
O ×1 at 0.0506 0.8889 0.2466
O ×1 at 0.9771 0.8513 0.5931
O ×1 at 0.2530 0.6112 0.4488
O ×1 at 0.2487 0.0487 0.8892
O ×1 at 0.4496 0.2528 0.6107
O ×1 at 0.1889 0.3851 0.9993
O ×1 at 0.6118 0.4494 0.2522
O ×1 at 0.0934 0.7538 0.9290
O ×1 at 0.3855 0.9994 0.1901
O ×1 at 0.5942 0.9821 0.8508
O ×1 at 0.8908 0.2484 0.0488
O ×1 at 0.4071 0.5690 0.7461
O ×1 at 0.8494 0.5968 0.9793
O ×1 at 0.5689 0.7461 0.4083
O ×1 at 0.7538 0.9297 0.0959
O ×1 at 0.7458 0.4061 0.5700
O ×1 at 0.9988 0.1902 0.3843
O ×1 at 0.9289 0.0919 0.7535
O ×1 at 0.1152 0.3073 0.5021
O ×1 at 0.3091 0.5010 0.1144
O ×1 at 0.5002 0.1150 0.3110
Volume 430.3 Å³ per formula unit, formation energy −1984 kcal/mol

Co2MnO6
Space group Cmce (No. 64), 36 atoms in the conventional cell
Cell: a = 8.467 Å, b = 4.866 Å, c = 8.861 Å
Mn ×4 at 0.0000 0.0000 0.0000
Co ×8 at 0.6666 0.0000 0.0000
O ×8 at 0.5000 0.3372 0.6066
O ×16 at 0.6683 0.3317 0.8937
Volume 91.3 Å³ per formula unit, formation energy −244 kcal/mol

RhNb3Se6
Space group P6_322 (No. 182), 20 atoms in the conventional cell
Cell: a = 5.981 Å, c = 12.412 Å
Nb ×2 at 0.0000 0.0000 0.0000
Nb ×4 at 0.6667 0.3333 0.5004
Rh ×2 at 0.6667 0.3333 0.7500
Se ×12 at 0.3251 0.9912 0.8658
Volume 192.3 Å³ per formula unit, formation energy −215 kcal/mol